# Lowest-energy products of mixtures of solids, 0 K (calculated)

Tb2Se3 + Pt: no products of lower energy found
Al2O3 + Cs2O -> 2 CsAlO2   -54 ± 3 kcal/mol
Sb2Te3 + 2 Lu -> 2 Sb + Lu2Te3   -169 ± 6 kcal/mol
Ho2O3 + Pb: no products of lower energy found

* * *

3 CuS + 2 Cs2S = 3 CsS + CsCu3S2
Formation energies (kcal/mol): CuS -13.0; Cs2S -86.3; CsS -53.7; CsCu3S2 -93.6.
ΔE = 3×(-53.7) + 1×(-93.6) − 3×(-13.0) − 2×(-86.3) ≈ -43 ± 6 kcal/mol

BaTe + ZnTe: no products of lower energy found

HF + YF3: no products of lower energy found

YbF3 + BeF2: no products of lower energy found

* * *

2 Sb2O3 + 3 Th ⟶ 4 Sb + 3 ThO2
Formation energies (kJ/mol): Sb2O3 -714.8; Th 0.0; Sb 0.0; ThO2 -1234.2.
ΔE = 4×(0.0) + 3×(-1234.2) − 2×(-714.8) − 3×(0.0) ≈ -2273 ± 20 kJ/mol

MoF6 + KF: no products of lower energy found

GaCl3 + SnCl4: no products of lower energy found

* * *

NbBr5 + GdBr3: no products of lower energy found
Zn3N2 + 2 Cr → 3 Zn + 2 CrN   -210 ± 60 kJ/mol
PdO + Ac2O3: no products of lower energy found
3 SnBr2 + 2 Dy → 3 Sn + 2 DyBr3   -848 ± 20 kJ/mol
Y2Te3 + Ga2Te3: no products of lower energy found
Ir2S3 + Sc2S3: no products of lower energy found

* * *

AsI3 + CeI3: no products of lower energy found
11 As2O3 + 13 Rh2O3 -> 4 Rh2As + 18 RhAsO4   -57 ± 15 kcal/mol

* * *

25 ScCl3 + 25 Ho -> 11 Sc + 5 Ho5Cl11 + 2 Sc7Cl10
Formation energies (eV): ScCl3 -9.8563; Ho 0.0000; Sc 0.0000; Ho5Cl11 -38.6363; Sc7Cl10 -33.2702.
ΔE = 11×(0.0000) + 5×(-38.6363) + 2×(-33.2702) − 25×(-9.8563) − 25×(0.0000) ≈ -13.31 ± 0.8 eV

2 NdCl3 + 3 Ca -> 2 Nd + 3 CaCl2
Formation energies (eV): NdCl3 -10.754; Ca 0.000; Nd 0.000; CaCl2 -8.300.
ΔE = 2×(0.000) + 3×(-8.300) − 2×(-10.754) − 3×(0.000) ≈ -3.39 ± 0.2 eV